# Crystal structures (computed, machine-learned potential, ±0.05 eV per atom)

### W3O8
Space group Cmmm (No. 65), 22 atoms in the conventional cell
Cell: a = 6.367 Å, b = 10.374 Å, c = 3.771 Å
W ×4 at 0.0000 0.3153 0.5000; neighbours 7 O at 1.89–2.08 Å
W ×2 at 0.5000 0.5000 0.5000; neighbours 6 O at 1.89–1.96 Å
O ×8 at 0.3135 0.3497 0.5000; neighbours 3 W at 1.96–2.08 Å
O ×2 at 0.0000 0.5000 0.5000; neighbours 2 W at 1.92 Å
O ×2 at 0.5000 0.5000 0.0000; neighbours 2 W at 1.89 Å
O ×4 at 0.0000 0.6897 0.0000; neighbours 2 W at 1.89 Å
Volume 124.5 Å³ per formula unit, formation energy -23.46 eV per formula unit

### Ga2H4P2NO8
Space group C2/c (No. 15), 136 atoms in the conventional cell
Cell: a = 13.157 Å, b = 12.609 Å, c = 8.978 Å, β = 91.71 °
Ga ×8 at 0.9365 0.6198 0.3485; neighbours 4 O at 1.92–2.18 Å, 1 Ga at 2.47 Å
Ga ×8 at 0.3616 0.4620 0.1316; neighbours 4 O at 1.78–1.84 Å
P ×8 at 0.9246 0.8671 0.4317; neighbours 4 O at 1.51–1.55 Å
P ×8 at 0.8444 0.5578 0.0417; neighbours 4 O at 1.53–1.56 Å
H ×8 at 0.1551 0.3379 0.3424; neighbours 1 N at 1.03 Å
H ×8 at 0.2294 0.2651 0.2342; neighbours 1 N at 1.02 Å
H ×8 at 0.1169 0.3072 0.1665; neighbours 1 N at 1.03 Å
H ×8 at 0.1268 0.2113 0.3008; neighbours 1 N at 1.02 Å
N ×8 at 0.1563 0.2804 0.2606; neighbours 4 H at 1.02–1.03 Å
O ×8 at 0.9355 0.6219 0.9910; neighbours 1 P at 1.53 Å, 1 Ga at 2.18 Å
O ×8 at 0.8214 0.5750 0.2057; neighbours 1 P at 1.53 Å, 1 Ga at 2.04 Å
O ×8 at 0.1180 0.2417 0.6020; neighbours 1 P at 1.51 Å, 1 Ga at 1.94 Å
O ×8 at 0.3745 0.4536 0.3341; neighbours 1 P at 1.54 Å, 1 Ga at 1.82 Å
O ×8 at 0.9601 0.8671 0.0777; neighbours 1 P at 1.52 Å, 1 Ga at 1.84 Å
O ×8 at 0.1387 0.4389 0.4904; neighbours 1 P at 1.54 Å, 1 Ga at 1.92 Å
O ×8 at 0.2489 0.4031 0.0540; neighbours 1 P at 1.56 Å, 1 Ga at 1.78 Å
O ×8 at 0.6025 0.5989 0.4080; neighbours 1 P at 1.55 Å, 1 Ga at 1.83 Å
Volume 186.1 Å³ per formula unit, formation energy -30.98 eV per formula unit